Crystal structures (calculated, machine-learned potential, ±3 kJ/mol per atom)

### Rb3Ta5O14
Space group Pnma (No. 62), 176 atoms in the conventional cell
Cell: a = 7.346 Å, b = 14.743 Å, c = 25.258 Å
Rb ×8 at 0.2776 0.0208 0.9807
Rb ×8 at 0.8749 0.0096 0.8820
Rb ×4 at 0.3735 0.7500 0.7044
Rb ×4 at 0.6871 0.7500 0.2902
Ta ×8 at 0.3688 0.6194 0.8570
Ta ×4 at 0.9188 0.2500 0.4390
Ta ×4 at 0.8950 0.7500 0.4446
Ta ×4 at 0.4127 0.7500 0.4432
Ta ×8 at 0.6283 0.6226 0.1540
Ta ×8 at 0.1446 0.5132 0.7438
Ta ×4 at 0.5630 0.7500 0.5559
O ×8 at 0.7160 0.6111 0.7043
O ×8 at 0.9874 0.8380 0.0000
O ×8 at 0.1770 0.3444 0.8989
O ×4 at 0.8496 0.2500 0.5145
O ×4 at 0.9137 0.2500 0.6713
O ×8 at 0.4159 0.4008 0.1891
O ×8 at 0.6539 0.6540 0.6000
O ×8 at 0.4689 0.3752 0.0741
O ×8 at 0.7074 0.0946 0.7078
O ×8 at 0.3444 0.0019 0.8772
O ×8 at 0.0420 0.1409 0.5858
O ×8 at 0.5876 0.0834 0.8086
O ×4 at 0.6778 0.2500 0.4122
O ×4 at 0.6775 0.2500 0.0180
O ×8 at 0.0948 0.0127 0.2249
O ×4 at 0.4492 0.7500 0.8631
O ×4 at 0.8451 0.2500 0.9141
Volume 342.0 Å³ per formula unit, formation energy -6259 kJ/mol

---

### Rb2TbO3
Space group Cmc2_1 (No. 36), 24 atoms in the conventional cell
Cell: a = 10.900 Å, b = 7.264 Å, c = 6.108 Å
Rb ×8 at 0.6639 0.8606 0.7612
Tb ×4 at 0.5000 0.5902 0.2288
O ×4 at 0.5000 0.1449 0.6672
O ×8 at 0.1254 0.9811 0.9908
Volume 120.9 Å³ per formula unit, formation energy -1397 kJ/mol

---

### RbTcO4
Space group I4_1/a (No. 88), 24 atoms in the conventional cell, origin choice 2
Cell: a = 5.749 Å, c = 13.138 Å
Rb ×4 at 0.5000 0.7500 0.6250
Tc ×4 at 0.5000 0.2500 0.8750
O ×16 at 0.7194 0.3591 0.9498
Volume 108.6 Å³ per formula unit, formation energy -1001 kJ/mol
Same arrangement of atoms: RbIO4, AgIO4, KAlH4, KReO4